## Crystal structures (computed, ±5 kJ/mol per atom)

### LiCu5P2O8
Space group P1 (No. 1), 32 atoms in the conventional cell
Cell: a = 5.368 Å, b = 6.280 Å, c = 10.235 Å, α = 88.88 °, β = 88.19 °, γ = 88.36 °
Li ×1 at 0.6764 0.7458 0.5055; neighbours 4 O at 1.93–1.99 Å
Li ×1 at 0.3154 0.7576 0.7474; neighbours 4 O at 1.95–2.01 Å
Cu ×1 at 0.7977 0.9925 0.2469; neighbours 4 O at 2.06–2.29 Å
Cu ×1 at 0.7745 0.0203 0.7541; neighbours 4 O at 2.00–2.31 Å
Cu ×1 at 0.6552 0.7212 0.0042; neighbours 4 O at 2.03–2.19 Å
Cu ×1 at 0.3801 0.7612 0.2370; neighbours 4 O at 2.03–2.29 Å
Cu ×1 at 0.2207 0.4984 0.0070; neighbours 4 O at 1.97–2.29 Å
Cu ×1 at 0.2238 0.4994 0.5090; neighbours 4 O at 1.99–2.32 Å
Cu ×1 at 0.3767 0.2260 0.2466; neighbours 4 O at 2.05–2.19 Å
Cu ×1 at 0.3487 0.2572 0.7449; neighbours 4 O at 2.07–2.19 Å
Cu ×1 at 0.6463 0.2558 0.5249; neighbours 4 O at 2.03–2.19 Å
Cu ×1 at 0.6371 0.2884 0.0228; neighbours 4 O at 2.02–2.19 Å
P ×1 at 0.1470 0.9994 0.9894; neighbours 4 O at 1.53–1.55 Å
P ×1 at 0.1610 0.9849 0.4967; neighbours 4 O at 1.53–1.55 Å
P ×1 at 0.8270 0.5170 0.7495; neighbours 4 O at 1.53–1.56 Å
P ×1 at 0.8549 0.4942 0.2618; neighbours 4 O at 1.53–1.55 Å
O ×1 at 0.1734 0.9878 0.3467; neighbours 1 P at 1.54 Å, 3 Cu at 2.10–2.29 Å
O ×1 at 0.8895 0.9758 0.5467; neighbours 1 P at 1.53 Å, 1 Li at 1.93 Å, 2 Cu at 2.17–2.21 Å
O ×1 at 0.1668 0.0003 0.8402; neighbours 1 P at 1.53 Å, 1 Li at 1.95 Å, 2 Cu at 2.12–2.31 Å
O ×1 at 0.8754 0.0009 0.0402; neighbours 1 P at 1.53 Å, 3 Cu at 2.14–2.19 Å
O ×1 at 0.3161 0.7939 0.5522; neighbours 1 P at 1.55 Å, 1 Cu at 1.99 Å, 2 Li at 1.99 Å
O ×1 at 0.2831 0.7979 0.0443; neighbours 1 P at 1.55 Å, 3 Cu at 1.97–2.07 Å
O ×1 at 0.6716 0.7159 0.7947; neighbours 1 P at 1.55 Å, 1 Li at 2.00 Å, 2 Cu at 2.04–2.14 Å
O ×1 at 0.7134 0.6923 0.3181; neighbours 1 P at 1.55 Å, 1 Li at 1.96 Å, 2 Cu at 2.03–2.07 Å
O ×1 at 0.8486 0.4999 0.1110; neighbours 1 P at 1.54 Å, 3 Cu at 2.02–2.23 Å
O ×1 at 0.1257 0.4909 0.3033; neighbours 1 P at 1.53 Å, 3 Cu at 2.19–2.29 Å
O ×1 at 0.8226 0.5060 0.5998; neighbours 1 P at 1.54 Å, 1 Li at 1.93 Å, 2 Cu at 2.03–2.32 Å
O ×1 at 0.0955 0.5249 0.7953; neighbours 1 P at 1.53 Å, 1 Li at 1.95 Å, 2 Cu at 2.19–2.29 Å
O ×1 at 0.7195 0.2944 0.3146; neighbours 1 P at 1.55 Å, 3 Cu at 2.05–2.19 Å
O ×1 at 0.6986 0.3187 0.8115; neighbours 1 P at 1.56 Å, 3 Cu at 2.00–2.18 Å
O ×1 at 0.2789 0.1885 0.5472; neighbours 1 P at 1.55 Å, 3 Cu at 2.00–2.12 Å
O ×1 at 0.2788 0.1926 0.0439; neighbours 1 P at 1.54 Å, 3 Cu at 1.97–2.17 Å
Volume 172.4 Å³ per formula unit, formation energy -2502 kJ/mol

---

### Mg3Si4
Space group P1 (No. 1), 28 atoms in the conventional cell
Cell: a = 7.545 Å, b = 7.744 Å, c = 10.474 Å, α = 85.18 °, β = 72.74 °, γ = 62.04 °
Mg ×1 at 0.0374 0.4070 0.5654; neighbours 8 Si at 2.77–3.11 Å, 2 Mg at 3.07–3.40 Å
Mg ×1 at 0.4929 0.5551 0.6209; neighbours 6 Si at 2.74–2.90 Å, 2 Mg at 2.99–3.31 Å
Mg ×1 at 0.9905 0.2441 0.0824; neighbours 7 Si at 2.66–3.15 Å, 4 Mg at 3.14–3.46 Å
Mg ×1 at 0.7826 0.9119 0.8847; neighbours 6 Si at 2.67–3.06 Å, 4 Mg at 3.00–3.49 Å
Mg ×1 at 0.6043 0.6861 0.2527; neighbours 6 Si at 2.79–3.14 Å, 4 Mg at 3.13–3.46 Å
Mg ×1 at 0.2056 0.5480 0.2034; neighbours 7 Si at 2.66–2.90 Å, 3 Mg at 2.93–3.13 Å
Mg ×1 at 0.4675 0.1386 0.6732; neighbours 8 Si at 2.68–2.99 Å, 5 Mg at 3.07–3.49 Å
Mg ×1 at 0.0790 0.8880 0.6140; neighbours 5 Si at 2.62–2.97 Å, 4 Mg at 2.99–3.48 Å
Mg ×1 at 0.8055 0.7892 0.4400; neighbours 4 Si at 2.75–3.05 Å, 6 Mg at 3.07–3.48 Å
Mg ×1 at 0.1210 0.9389 0.2973; neighbours 7 Si at 2.67–3.08 Å, 5 Mg at 2.98–3.25 Å
Mg ×1 at 0.6650 0.5542 0.9425; neighbours 6 Si at 2.76–3.10 Å, 4 Mg at 3.16–3.32 Å
Mg ×1 at 0.3933 0.3353 0.9398; neighbours 5 Si at 2.72–3.11 Å, 5 Mg at 2.93–3.33 Å
Si ×1 at 0.9672 0.5942 0.0268; neighbours 2 Si at 2.45–2.49 Å, 6 Mg at 2.66–2.87 Å
Si ×1 at 0.2858 0.8910 0.7851; neighbours 3 Si at 2.36–2.45 Å, 3 Mg at 2.71–2.84 Å
Si ×1 at 0.8126 0.1922 0.4985; neighbours 3 Si at 2.40–2.55 Å, 5 Mg at 2.68–3.11 Å
Si ×1 at 0.3884 0.0191 0.4573; neighbours 2 Si at 2.38–2.50 Å, 5 Mg at 2.75–2.97 Å
Si ×1 at 0.3113 0.1639 0.2584; neighbours 4 Si at 2.36–2.49 Å, 2 Mg at 2.67–2.75 Å
Si ×1 at 0.6170 0.2278 0.1624; neighbours 3 Si at 2.42–2.49 Å, 3 Mg at 2.75–3.11 Å
Si ×1 at 0.6685 0.7560 0.7104; neighbours 1 Si at 2.45 Å, 6 Mg at 2.68–2.91 Å
Si ×1 at 0.1285 0.5154 0.7807; neighbours 2 Si at 2.48 Å, 5 Mg at 2.77–2.96 Å
Si ×1 at 0.9264 0.3874 0.3391; neighbours 2 Si at 2.40–2.49 Å, 6 Mg at 2.77–3.08 Å
Si ×1 at 0.5231 0.2643 0.4045; neighbours 4 Si at 2.39–2.50 Å, 1 Mg at 2.88 Å
Si ×1 at 0.2414 0.8125 0.0111; neighbours 3 Si at 2.36–2.42 Å, 4 Mg at 2.76–2.99 Å
Si ×1 at 0.4088 0.9873 0.0547; neighbours 2 Si at 2.36–2.38 Å, 6 Mg at 2.67–3.11 Å
Si ×1 at 0.2849 0.6074 0.4225; neighbours 1 Si at 2.39 Å, 6 Mg at 2.62–2.97 Å
Si ×1 at 0.8895 0.8902 0.1477; neighbours 3 Si at 2.42–2.45 Å, 6 Mg at 2.77–3.15 Å
Si ×1 at 0.7631 0.2400 0.7474; neighbours 2 Si at 2.41–2.55 Å, 7 Mg at 2.72–3.06 Å
Si ×1 at 0.0455 0.2379 0.8108; neighbours 3 Si at 2.41–2.48 Å, 4 Mg at 2.75–2.82 Å
Volume 128.8 Å³ per formula unit, formation energy 78 kJ/mol

---

### Li4Co3Mn2Fe3O16
Space group Cm (No. 8), 56 atoms in the conventional cell
Cell: a = 9.799 Å, b = 5.678 Å, c = 9.141 Å, β = 90.50 °
Li ×2 at 0.3377 0.0000 0.0987; neighbours 4 O at 1.86–1.91 Å
Li ×2 at 0.9985 0.0000 0.0043; neighbours 4 O at 1.73–1.91 Å
Li ×2 at 0.9930 0.0000 0.5052; neighbours 4 O at 1.73–1.94 Å
Li ×2 at 0.6653 0.0000 0.6077; neighbours 4 O at 1.90 Å
Mn ×2 at 0.3313 0.0000 0.5160; neighbours 6 O at 1.87–1.96 Å
Mn ×2 at 0.6748 0.0000 0.0135; neighbours 6 O at 1.90–1.99 Å
Fe ×2 at 0.1702 0.0000 0.7874; neighbours 6 O at 1.85–1.90 Å
Fe ×4 at 0.5829 0.2439 0.2876; neighbours 6 O at 1.90–2.05 Å
Co ×4 at 0.4156 0.2448 0.7864; neighbours 6 O at 1.87–1.96 Å
Co ×2 at 0.8260 0.0000 0.2874; neighbours 6 O at 1.85–1.97 Å
O ×4 at 0.4095 0.2480 0.4060; neighbours 1 Li at 1.88 Å, 1 Mn at 1.90 Å, 1 Co at 1.97 Å, 1 Fe at 2.02 Å
O ×2 at 0.4787 0.0000 0.6617; neighbours 1 Li at 1.90 Å, 2 Co at 1.90 Å, 1 Mn at 1.96 Å
O ×2 at 0.3337 0.0000 0.8899; neighbours 1 Fe at 1.85 Å, 2 Co at 1.87 Å, 1 Li at 1.91 Å
O ×2 at 0.0010 0.0000 0.6940; neighbours 1 Li at 1.73 Å, 1 Fe at 1.86 Å, 2 Co at 1.88 Å
O ×2 at 0.9929 0.0000 0.1939; neighbours 1 Li at 1.73 Å, 1 Co at 1.85 Å, 2 Fe at 1.90 Å
O ×4 at 0.2588 0.2180 0.6628; neighbours 1 Fe at 1.90 Å, 1 Co at 1.91 Å, 1 Li at 1.91 Å, 1 Mn at 1.96 Å
O ×2 at 0.8371 0.0000 0.8983; neighbours 1 Li at 1.85 Å, 1 Mn at 1.92 Å, 2 Co at 1.94 Å
O ×2 at 0.1682 0.0000 0.4087; neighbours 1 Mn at 1.87 Å, 1 Li at 1.94 Å, 2 Fe at 2.01 Å
O ×4 at 0.7470 0.2166 0.1517; neighbours 1 Mn at 1.90 Å, 1 Li at 1.90 Å, 1 Co at 1.91 Å, 1 Fe at 2.05 Å
O ×2 at 0.6674 0.0000 0.3995; neighbours 1 Co at 1.87 Å, 1 Li at 1.90 Å, 2 Fe at 1.91 Å
O ×4 at 0.5874 0.2560 0.8974; neighbours 1 Fe at 1.90 Å, 1 Li at 1.91 Å, 1 Co at 1.96 Å, 1 Mn at 1.99 Å
O ×2 at 0.5236 0.0000 0.1423; neighbours 1 Li at 1.86 Å, 1 Mn at 1.90 Å, 2 Fe at 2.00 Å
Volume 254.3 Å³ per formula unit, formation energy -4560 kJ/mol

---

### CuH8CN5Cl3
Space group P2_1/c (No. 14), 72 atoms in the conventional cell
Cell: a = 8.906 Å, b = 10.685 Å, c = 12.954 Å, β = 130.74 °
Cu ×4 at 0.1564 0.9657 0.9791; neighbours 1 N at 1.86 Å, 3 Cl at 2.19–2.58 Å
H ×4 at 0.6235 0.8598 0.5207; neighbours 1 N at 1.01 Å
H ×4 at 0.8335 0.9250 0.5825; neighbours 1 N at 1.03 Å
H ×4 at 0.6755 0.0383 0.3864; neighbours 1 N at 1.03 Å
H ×4 at 0.4544 0.8672 0.8855; neighbours 1 Cl at 1.33 Å
H ×4 at 0.1107 0.6634 0.8764
H ×4 at 0.5397 0.0269 0.6778; neighbours 1 N at 1.05 Å
H ×4 at 0.0188 0.0278 0.5224; neighbours 1 H at 0.74 Å
H ×4 at 0.0368 0.6883 0.8808
C ×4 at 0.5325 0.8303 0.2180; neighbours 3 N at 1.26–1.38 Å
N ×4 at 0.6704 0.8571 0.3421; neighbours 1 C at 1.26 Å, 1 N at 1.46 Å
N ×4 at 0.3443 0.8443 0.0938; neighbours 1 N at 1.34 Å, 1 C at 1.38 Å, 1 Cu at 1.86 Å
N ×4 at 0.6138 0.9577 0.3874; neighbours 2 H at 1.03–1.05 Å, 2 N at 1.42–1.46 Å
N ×4 at 0.6834 0.5596 0.0209; neighbours 2 H at 1.01–1.03 Å, 1 N at 1.42 Å
N ×4 at 0.4671 0.7586 0.1091; neighbours 1 N at 1.34 Å, 1 C at 1.36 Å
Cl ×4 at 0.7198 0.8902 0.0668; neighbours 1 Cu at 2.19 Å
Cl ×4 at 0.1783 0.0545 0.1738; neighbours 2 Cu at 2.27–2.58 Å
Cl ×4 at 0.2837 0.6641 0.2638; neighbours 1 H at 1.33 Å
Volume 233.5 Å³ per formula unit, formation energy 151 kJ/mol

---

### MgZn2Mn3O8
Space group P1 (No. 1), 14 atoms in the conventional cell
Cell: a = 5.052 Å, b = 5.488 Å, c = 5.876 Å, α = 62.81 °, β = 86.07 °, γ = 82.85 °
Mg ×1 at 0.9964 0.4930 0.9984; neighbours 6 O at 2.03–2.17 Å
Mn ×1 at 0.5003 0.9981 0.0090; neighbours 6 O at 1.88–2.22 Å
Mn ×1 at 0.9952 0.2322 0.7181; neighbours 6 O at 1.93–2.33 Å
Mn ×1 at 0.0018 0.7635 0.2686; neighbours 6 O at 1.89–1.99 Å
Zn ×1 at 0.5232 0.2904 0.3470; neighbours 4 O at 1.92–2.07 Å
Zn ×1 at 0.4690 0.7121 0.6517; neighbours 4 O at 1.93–2.06 Å
O ×1 at 0.1290 0.5996 0.6079; neighbours 2 Mn at 1.89–2.01 Å, 1 Zn at 1.97 Å, 1 Mg at 2.17 Å
O ×1 at 0.8591 0.4287 0.3532; neighbours 2 Mn at 1.89–2.03 Å, 1 Zn at 1.95 Å, 1 Mg at 2.04 Å
O ×1 at 0.1662 0.0999 0.1207; neighbours 3 Mn at 1.88–2.33 Å, 1 Mg at 2.03 Å
O ×1 at 0.8514 0.8824 0.9259; neighbours 3 Mn at 1.92–1.99 Å, 1 Mg at 2.03 Å
O ×1 at 0.2993 0.6181 0.1360; neighbours 2 Mn at 1.90–2.22 Å, 1 Zn at 1.92 Å, 1 Mg at 2.10 Å
O ×1 at 0.3501 0.0701 0.6804; neighbours 2 Mn at 1.95–1.97 Å, 2 Zn at 1.98–2.06 Å
O ×1 at 0.6620 0.9293 0.3280; neighbours 2 Mn at 1.93–1.95 Å, 2 Zn at 1.99–2.07 Å
O ×1 at 0.6969 0.3824 0.8551; neighbours 1 Zn at 1.93 Å, 2 Mn at 1.93–2.22 Å, 1 Mg at 2.06 Å
Volume 143.8 Å³ per formula unit, formation energy -2757 kJ/mol

---

### K4Li7Mn2O8
Space group Pc (No. 7), 42 atoms in the conventional cell
Cell: a = 5.584 Å, b = 8.766 Å, c = 11.383 Å, β = 111.52 °
K ×2 at 0.2703 0.7406 0.1667; neighbours 8 O at 2.59–3.30 Å
K ×2 at 0.7726 0.9977 0.6393; neighbours 8 O at 2.59–3.51 Å
K ×2 at 0.7461 0.2554 0.3385; neighbours 8 O at 2.55–3.32 Å
K ×2 at 0.2516 0.5002 0.8714; neighbours 8 O at 2.69–3.55 Å
Li ×2 at 0.4987 0.2371 0.4992; neighbours 2 O at 1.74 Å
Li ×2 at 0.3967 0.0036 0.3075; neighbours 4 O at 1.95–2.23 Å
Li ×2 at 0.3925 0.2680 0.0720; neighbours 4 O at 1.88–2.12 Å
Li ×2 at 0.6399 0.7613 0.4372; neighbours 4 O at 1.96–2.08 Å
Li ×2 at 0.8702 0.2714 0.7962; neighbours 4 O at 1.88–2.17 Å
Li ×2 at 0.6100 0.5010 0.1903; neighbours 4 O at 1.90–2.23 Å
Li ×2 at 0.1207 0.7586 0.6913; neighbours 4 O at 1.98–2.19 Å
Mn ×2 at 0.8909 0.5260 0.5490; neighbours 4 O at 2.00–2.12 Å
Mn ×2 at 0.1122 0.0403 0.9508; neighbours 4 O at 1.84–2.08 Å
O ×2 at 0.2658 0.4303 0.1397; neighbours 3 Li at 1.88–2.02 Å, 1 Mn at 2.00 Å, 4 K at 2.74–3.20 Å
O ×2 at 0.2743 0.0594 0.1272; neighbours 1 Mn at 1.88 Å, 3 Li at 1.97–2.12 Å, 4 K at 2.78–3.32 Å
O ×2 at 0.7506 0.7031 0.6180; neighbours 4 Li at 1.89–2.23 Å, 1 Mn at 2.02 Å, 2 K at 2.55–2.59 Å
O ×2 at 0.7611 0.3265 0.6122; neighbours 3 Li at 1.74–2.08 Å, 1 Mn at 2.12 Å, 6 K at 2.74–3.55 Å
O ×2 at 0.7328 0.5704 0.3630; neighbours 3 Li at 1.88–2.03 Å, 1 Mn at 2.01 Å, 4 K at 2.78–3.11 Å
O ×2 at 0.7554 0.9369 0.3652; neighbours 1 Mn at 1.88 Å, 3 Li at 1.95–2.17 Å, 4 K at 2.67–3.30 Å
O ×2 at 0.2294 0.8447 0.8840; neighbours 3 Li at 1.75–2.19 Å, 1 Mn at 2.08 Å, 5 K at 2.70–3.29 Å
O ×2 at 0.2484 0.1938 0.8841; neighbours 1 Mn at 1.84 Å, 4 Li at 2.08–2.23 Å, 3 K at 2.59–3.51 Å
Volume 259.2 Å³ per formula unit, formation energy -3717 kJ/mol

---

### AgV2P3O11
Space group C2/c (No. 15), 68 atoms in the conventional cell
Cell: a = 11.492 Å, b = 8.532 Å, c = 8.727 Å, β = 114.44 °
V ×8 at 0.3749 0.2603 0.9592; neighbours 6 O at 1.90–2.09 Å
Ag ×4 at 0.2500 0.2500 0.5000; neighbours 4 O at 2.43–2.63 Å
P ×8 at 0.6123 0.9376 0.7150; neighbours 4 O at 1.50–1.59 Å
P ×4 at 0.5000 0.4570 0.7500; neighbours 4 O at 1.52–1.54 Å
O ×4 at 0.5000 0.0155 0.7500; neighbours 2 P at 1.59 Å
O ×8 at 0.5546 0.1675 0.0645; neighbours 1 P at 1.50 Å, 1 V at 2.04 Å, 1 Ag at 2.63 Å
O ×8 at 0.3115 0.0715 0.8074; neighbours 1 P at 1.50 Å, 1 V at 2.02 Å
O ×8 at 0.3990 0.3506 0.7710; neighbours 1 P at 1.54 Å, 1 V at 1.93 Å, 1 Ag at 2.43 Å
O ×8 at 0.9295 0.9442 0.0933; neighbours 1 P at 1.52 Å, 1 V at 1.90 Å
O ×8 at 0.6879 0.8430 0.8763; neighbours 1 P at 1.54 Å, 2 V at 2.05–2.09 Å
Volume 194.7 Å³ per formula unit, formation energy -3932 kJ/mol

---

### BaAlF5
Space group P2_1 (No. 4), 28 atoms in the conventional cell
Cell: a = 5.230 Å, b = 9.604 Å, c = 7.337 Å, β = 91.20 °
Ba ×2 at 0.4849 0.6552 0.1398; neighbours 13 F at 2.62–3.47 Å
Ba ×2 at 0.0151 0.0010 0.3872; neighbours 13 F at 2.63–3.38 Å
Al ×2 at 0.5267 0.2651 0.3691; neighbours 6 F at 1.74–1.90 Å
Al ×2 at 0.0184 0.3695 0.0756; neighbours 6 F at 1.75–1.87 Å
F ×2 at 0.7686 0.9672 0.0585; neighbours 1 Al at 1.77 Å, 3 Ba at 2.66–3.40 Å
F ×2 at 0.7510 0.4504 0.9691; neighbours 1 Al at 1.77 Å, 3 Ba at 2.73–3.19 Å
F ×2 at 0.2743 0.2645 0.5280; neighbours 1 Al at 1.78 Å, 3 Ba at 2.81–3.04 Å
F ×2 at 0.0505 0.4862 0.2585; neighbours 1 Al at 1.75 Å, 3 Ba at 2.63–3.47 Å
F ×2 at 0.5125 0.0832 0.3420; neighbours 1 Al at 1.76 Å, 2 Ba at 2.75 Å
F ×2 at 0.1978 0.7545 0.7949; neighbours 2 Al at 1.86–1.90 Å, 2 Ba at 2.98–3.07 Å
F ×2 at 0.2972 0.2707 0.1743; neighbours 2 Al at 1.85–1.87 Å, 2 Ba at 2.82–3.38 Å
F ×2 at 0.0139 0.2405 0.9016; neighbours 1 Al at 1.78 Å, 3 Ba at 2.75–3.28 Å
F ×2 at 0.4375 0.9455 0.6384; neighbours 1 Al at 1.74 Å, 2 Ba at 2.62–2.90 Å
F ×2 at 0.2467 0.7488 0.4472; neighbours 1 Al at 1.78 Å, 3 Ba at 2.74–3.01 Å
Volume 92.1 Å³ per formula unit, formation energy -2764 kJ/mol